## Yb2AgR, R = Ge, Sn and Pb, space group Fm-3m (No. 225) (computed, ±5 kJ/mol per atom)

compound,a (Å),R–Yb distance (Å),formation energy from the elements (kJ/mol)
Yb2AgGe,7.168,3.10,-196
Yb2AgSn,7.422,3.21,-216
Yb2AgPb,7.492,3.24,-197

* * *

## Yb2CdX, X = Ga, In and Tl, space group Fm-3m (No. 225) (±0.05 eV per atom)

| compound | a (Å) | energy of formation (eV per formula unit) |
| --- | --- | --- |
| Yb2CdGa | 7.357 | -1.66 |
| Yb2CdIn | 7.571 | -1.80 |
| Yb2CdTl | 7.585 | -1.80 |